# Crystal structure (calculated, ±5 kJ/mol per atom)

BaPt2Cd4
Space group P4_2/mnm (No. 136), 14 atoms in the conventional cell
Cell: a = 8.328 Å, c = 4.444 Å
Ba ×2 at 0.5000 0.5000 0.5000; neighbours 6 Pt at 3.28–3.43 Å, 12 Cd at 3.66–3.70 Å, 2 Ba at 4.44 Å
Cd ×8 at 0.3429 0.0899 0.5000; neighbours 3 Pt at 2.77 Å, 6 Cd at 2.98–3.08 Å, 3 Ba at 3.66–3.70 Å
Pt ×4 at 0.7783 0.2217 0.5000; neighbours 6 Cd at 2.77 Å, 3 Ba at 3.28–3.43 Å
Volume 154.1 Å³ per formula unit, formation energy -318 kJ/mol